Lowest-energy products of mixtures of solids, 0 K (computed, from a machine-learned potential)

SrF2 + AuF3: no products of lower energy found
CrF3 + 2 KF -> K2CrF5   -109 ± 6 kJ/mol
RhI3 + CrI3: no products of lower energy found
3 MgF2 + 3 Tb -> 2 TbF3 + Mg3Tb   -49 ± 20 kJ/mol

---

AlCl3 + CuCl2: no products of lower energy found

SnO2 + PdO: no products of lower energy found

---

TiTe2 + Cr2Te3: no products of lower energy found
Ac2S3 + Np: no products of lower energy found
9 Rb2O + 6 Ga ⟶ 8 Rb + RbGa3 + 3 Rb3GaO3   -8.93 ± 0.6 eV
2 Bi2Se3 + 3 Ru ⟶ 4 Bi + 3 RuSe2   -2.00 ± 0.5 eV
2 CrI3 + 3 Sr ⟶ 2 Cr + 3 SrI2   -12.95 ± 0.2 eV
AgF + IrF3: no products of lower energy found
3 CoO + 2 La ⟶ 3 Co + La2O3   -11.34 ± 0.16 eV
3 As2O5 + 10 Lu ⟶ 6 As + 5 Lu2O3   -70.98 ± 0.6 eV

---

ZnTe + K2Te ⟶ K2ZnTe2
Formation energies (eV): ZnTe -1.21; K2Te -3.56; K2ZnTe2 -5.17.
ΔE = 1×(-5.17) − 1×(-1.21) − 1×(-3.56) = -0.40 ± 0.15 eV

CeF4 + Xe: no products of lower energy found

PdTe2 + CdTe: no products of lower energy found

K2S + Tc: no products of lower energy found

---

Gd2O3 + 2 Lu = 2 Gd + Lu2O3
Formation energies (kcal/mol): Gd2O3 -439.6; Lu 0.0; Gd 0.0; Lu2O3 -458.3.
ΔE = 2×(0.0) + 1×(-458.3) − 1×(-439.6) − 2×(0.0) ≈ -19 ± 3 kcal/mol

Tm2Te3 + Er2Te3: no products of lower energy found

SnBr2 + CrBr3: no products of lower energy found

6 Y2S3 + 10 GeS = 5 Ge + Y12Ge5S28
Formation energies (kcal/mol): Y2S3 -281; GeS -14; Ge 0; Y12Ge5S28 -1841.
ΔE = 5×(0) + 1×(-1841) − 6×(-281) − 10×(-14) = -15 ± 30 kcal/mol

HfS2 + Dy2S3 = Dy2HfS5
Formation energies (kcal/mol): HfS2 -123; Dy2S3 -276; Dy2HfS5 -404.
ΔE = 1×(-404) − 1×(-123) − 1×(-276) = -5 ± 4 kcal/mol

2 UCl6 + 3 Zr = 2 UCl3 + 3 ZrCl2
Formation energies (kcal/mol): UCl6 -261.1; Zr 0.0; UCl3 -211.3; ZrCl2 -133.1.
ΔE = 2×(-211.3) + 3×(-133.1) − 2×(-261.1) − 3×(0.0) ≈ -300 ± 8 kcal/mol

---

UF6 + Pb = PbF2 + UF4
Formation energies (eV): UF6 -23.16; Pb 0.00; PbF2 -6.96; UF4 -19.91.
ΔE = 1×(-6.96) + 1×(-19.91) − 1×(-23.16) − 1×(0.00) = -3.71 ± 0.16 eV

KI + Ta: no products of lower energy found

NaI + LiI: no products of lower energy found